Relaxed crystal structures (calculated, ±0.05 eV per atom)

### Cu3ErS3
Space group P-31m (No. 162), 14 atoms in the conventional cell
Cell: a = 6.657 Å, c = 6.269 Å
Er ×2 at 0.3333 0.6667 0.5000
Cu ×6 at 0.0000 0.3388 0.8707
S ×6 at 0.3320 0.3320 0.7445
Volume 120.3 Å³ per formula unit, formation energy -7.53 eV per formula unit

---

### Sr11Ge4N6
Space group P4/nbm (No. 125), 42 atoms in the conventional cell, origin choice 2
Cell: a = 7.259 Å, c = 18.651 Å
Sr ×8 at 0.5788 0.4212 0.5991
Sr ×8 at 0.9701 0.0299 0.1294
Sr ×4 at 0.7500 0.7500 0.7256
Sr ×2 at 0.7500 0.7500 0.0000
Ge ×4 at 0.7500 0.2500 0.2581
Ge ×2 at 0.7500 0.2500 0.0000
Ge ×2 at 0.2500 0.2500 0.5000
N ×4 at 0.2500 0.2500 0.8560
N ×8 at 0.3946 0.6054 0.6835
Volume 491.3 Å³ per formula unit, formation energy -14.46 eV per formula unit

---

### K2LiFeF6
Space group Fm-3m (No. 225), 40 atoms in the conventional cell
Cell: a = 7.936 Å
K ×8 at 0.2500 0.2500 0.2500
Li ×4 at 0.0000 0.0000 0.0000
Fe ×4 at 0.0000 0.5000 0.0000
F ×24 at 0.7428 0.0000 0.0000
Volume 125.0 Å³ per formula unit, formation energy -29.88 eV per formula unit
Same arrangement of atoms: K2AgAlCl6, Ba2CeWO6, Cs2AgCeI6, Cs2TlCuBr6

---

### Li31Zr2As13
Space group R3m (No. 160), 138 atoms in the conventional cell
Cell: a = 4.283 Å, c = 139.360 Å
Li ×3 at 0.0000 0.0000 0.0575
Li ×3 at 0.0000 0.0000 0.0206
Li ×3 at 0.6667 0.3333 0.0467
Li ×3 at 0.6667 0.3333 0.0665
Li ×3 at 0.6667 0.3333 0.0843
Li ×3 at 0.3333 0.6667 0.1100
Li ×3 at 0.3333 0.6667 0.0719
Li ×3 at 0.3333 0.6667 0.0919
Li ×3 at 0.0000 0.0000 0.1177
Li ×3 at 0.0000 0.0000 0.0974
Li ×3 at 0.0000 0.0000 0.1363
Li ×3 at 0.6667 0.3333 0.1607
Li ×3 at 0.6667 0.3333 0.1251
Li ×3 at 0.3333 0.6667 0.1471
Li ×3 at 0.3333 0.6667 0.1856
Li ×3 at 0.0000 0.0000 0.1732
Li ×3 at 0.0000 0.0000 0.2118
Li ×3 at 0.6667 0.3333 0.2335
Li ×3 at 0.6667 0.3333 0.1981
Li ×3 at 0.3333 0.6667 0.2226
Li ×3 at 0.3333 0.6667 0.2410
Li ×3 at 0.3333 0.6667 0.2615
Li ×3 at 0.0000 0.0000 0.2874
Li ×3 at 0.0000 0.0000 0.2489
Li ×3 at 0.0000 0.0000 0.2669
Li ×3 at 0.6667 0.3333 0.2748
Li ×3 at 0.6667 0.3333 0.2927
Li ×3 at 0.6667 0.3333 0.3127
Li ×3 at 0.3333 0.6667 0.3006
Li ×3 at 0.3333 0.6667 0.3186
Li ×3 at 0.0000 0.0000 0.3272
Zr ×3 at 0.6667 0.3333 0.0080
Zr ×3 at 0.3333 0.6667 0.0336
As ×3 at 0.6667 0.3333 0.3334
As ×3 at 0.6667 0.3333 0.0271
As ×3 at 0.3333 0.6667 0.0523
As ×3 at 0.0000 0.0000 0.0768
As ×3 at 0.6667 0.3333 0.1026
As ×3 at 0.3333 0.6667 0.1282
As ×3 at 0.0000 0.0000 0.1548
As ×3 at 0.6667 0.3333 0.1794
As ×3 at 0.3333 0.6667 0.2040
As ×3 at 0.0000 0.0000 0.2308
As ×3 at 0.6667 0.3333 0.2566
As ×3 at 0.0000 0.0000 0.3082
As ×3 at 0.3333 0.6667 0.2824
Volume 738.0 Å³ per formula unit, formation energy -32.00 eV per formula unit

---

### InSbO4
Space group P2_1/c (No. 14), 24 atoms in the conventional cell
Cell: a = 7.461 Å, b = 5.202 Å, c = 7.378 Å, β = 100.89 °
In ×4 at 0.8418 0.7423 0.1422
Sb ×4 at 0.6686 0.2476 0.3149
O ×4 at 0.8069 0.5550 0.3967
O ×4 at 0.8999 0.0691 0.3143
O ×4 at 0.6770 0.3968 0.0638
O ×4 at 0.4332 0.4222 0.3068
Volume 70.3 Å³ per formula unit, formation energy -10.83 eV per formula unit

---

### LiLuAu2
Space group Fm-3m (No. 225), 16 atoms in the conventional cell
Cell: a = 6.666 Å
Li ×4 at 0.5000 0.0000 0.5000
Lu ×4 at 0.5000 0.5000 0.5000
Au ×8 at 0.7500 0.2500 0.7500
Volume 74.0 Å³ per formula unit, formation energy -2.53 eV per formula unit
Same arrangement of atoms: MgTmCd2, Ru2GaSn, Nb2TcRu, Y2RuPt